## Relaxed crystal structures (calculated, ±5 kJ/mol per atom)

### Dy2Mo4O15
Space group P2_1/c (No. 14), 42 atoms in the conventional cell
Cell: a = 6.775 Å, b = 9.605 Å, c = 10.528 Å, β = 105.61 °
Dy ×4 at 0.2867 0.5225 0.7234; neighbours 7 O at 2.26–2.35 Å
Mo ×4 at 0.5820 0.7443 0.5116; neighbours 4 O at 1.75–1.79 Å
Mo ×4 at 0.1195 0.9030 0.6558; neighbours 5 O at 1.74–2.46 Å
O ×4 at 0.1084 0.7221 0.6457; neighbours 1 Mo at 1.74 Å, 1 Dy at 2.30 Å
O ×4 at 0.4810 0.6267 0.6046; neighbours 1 Mo at 1.75 Å, 1 Dy at 2.28 Å
O ×4 at 0.2784 0.3454 0.5810; neighbours 1 Mo at 1.76 Å, 1 Dy at 2.26 Å
O ×2 at 0.0000 0.0000 0.5000; neighbours 2 Mo at 1.87 Å
O ×4 at 0.3797 0.6675 0.9009; neighbours 1 Mo at 1.76 Å, 1 Dy at 2.28 Å
O ×4 at 0.0581 0.9703 0.7947; neighbours 1 Mo at 1.75 Å, 1 Dy at 2.35 Å
O ×4 at 0.3787 0.9406 0.6809; neighbours 1 Mo at 1.74 Å, 1 Dy at 2.35 Å
O ×4 at 0.7484 0.8660 0.6171; neighbours 2 Mo at 1.79–2.46 Å, 1 Dy at 2.31 Å
Volume 329.9 Å³ per formula unit, formation energy -5068 kJ/mol

---

### Dy2Mo3O12
Space group P-42_1m (No. 113), 34 atoms in the conventional cell
Cell: a = 7.346 Å, c = 10.553 Å
Dy ×4 at 0.6859 0.1859 0.2385; neighbours 7 O at 2.24–2.39 Å
Mo ×4 at 0.7069 0.2069 0.8555; neighbours 4 O at 1.75–1.80 Å
Mo ×2 at 0.5000 0.5000 0.5000; neighbours 4 O at 1.76 Å
O ×8 at 0.5045 0.7246 0.7957; neighbours 1 Mo at 1.75 Å, 1 Dy at 2.32 Å
O ×8 at 0.6918 0.5379 0.5964; neighbours 1 Mo at 1.76 Å, 1 Dy at 2.24 Å
O ×4 at 0.1259 0.6259 0.8102; neighbours 1 Mo at 1.80 Å, 2 Dy at 2.39 Å
O ×4 at 0.6944 0.1944 0.0210; neighbours 1 Mo at 1.75 Å, 1 Dy at 2.30 Å
Volume 284.7 Å³ per formula unit, formation energy -4304 kJ/mol

---

### Dy4Mo4O11
Space group Pbam (No. 55), 76 atoms in the conventional cell
Cell: a = 10.635 Å, b = 15.765 Å, c = 5.654 Å
Dy ×4 at 0.6190 0.5784 0.0000; neighbours 7 O at 2.22–2.63 Å
Dy ×4 at 0.4000 0.7386 0.0000; neighbours 7 O at 2.24–2.56 Å
Dy ×4 at 0.4199 0.5992 0.5000; neighbours 7 O at 2.25–2.36 Å
Dy ×4 at 0.1864 0.7763 0.5000; neighbours 7 O at 2.25–2.41 Å
Mo ×4 at 0.9167 0.5600 0.0000; neighbours 4 O at 2.03–2.14 Å, 7 Mo at 2.59–2.83 Å
Mo ×4 at 0.9090 0.5670 0.5000; neighbours 4 O at 2.05–2.11 Å, 7 Mo at 2.72–2.87 Å
Mo ×8 at 0.8679 0.4161 0.2708; neighbours 5 O at 2.06–2.08 Å, 5 Mo at 2.59–2.79 Å
O ×4 at 0.0000 0.0000 0.2458; neighbours 4 Dy at 2.25–2.29 Å
O ×4 at 0.2299 0.5244 0.0000; neighbours 3 Mo at 2.05–2.08 Å, 1 Dy at 2.28 Å
O ×4 at 0.0488 0.6530 0.0000; neighbours 3 Mo at 2.03–2.08 Å, 1 Dy at 2.33 Å
O ×4 at 0.2427 0.5134 0.5000; neighbours 3 Mo at 2.05–2.07 Å, 1 Dy at 2.32 Å
O ×4 at 0.0392 0.6634 0.5000; neighbours 3 Mo at 2.06 Å, 1 Dy at 2.37 Å
O ×8 at 0.3118 0.8626 0.7604; neighbours 2 Mo at 2.11–2.14 Å, 3 Dy at 2.41–2.63 Å
O ×8 at 0.9601 0.1739 0.2473; neighbours 4 Dy at 2.22–2.28 Å
O ×8 at 0.2251 0.1745 0.2637; neighbours 1 Mo at 2.08 Å, 3 Dy at 2.24–2.36 Å
Volume 237.0 Å³ per formula unit, formation energy -5398 kJ/mol

---

### Dy2MoO6
Space group C2/c (No. 15), 72 atoms in the conventional cell
Cell: a = 16.298 Å, b = 11.002 Å, c = 5.337 Å, β = 108.22 °
Dy ×8 at 0.6692 0.1166 0.8809; neighbours 8 O at 2.17–2.63 Å
Dy ×4 at 0.5000 0.3649 0.7500; neighbours 8 O at 2.21–2.46 Å
Dy ×4 at 0.5000 0.8916 0.7500; neighbours 8 O at 2.22–2.75 Å
Mo ×8 at 0.8457 0.1420 0.5612; neighbours 5 O at 1.78–2.20 Å
O ×8 at 0.4082 0.0180 0.4215; neighbours 4 Dy at 2.17–2.37 Å
O ×8 at 0.4272 0.7648 0.4171; neighbours 1 Mo at 2.20 Å, 3 Dy at 2.21–2.28 Å
O ×8 at 0.3945 0.7206 0.8690; neighbours 1 Mo at 1.81 Å, 3 Dy at 2.41–2.75 Å
O ×8 at 0.7650 0.9487 0.1357; neighbours 1 Mo at 1.79 Å, 2 Dy at 2.44–2.52 Å
O ×8 at 0.9204 0.9671 0.0130; neighbours 1 Mo at 1.78 Å, 2 Dy at 2.38–2.46 Å
O ×8 at 0.7712 0.7951 0.7591; neighbours 1 Mo at 1.82 Å, 2 Dy at 2.38–2.41 Å
Volume 113.6 Å³ per formula unit, formation energy -2756 kJ/mol

---

### Dy2Mo3O12
Space group C2/c (No. 15), 68 atoms in the conventional cell
Cell: a = 7.522 Å, b = 11.301 Å, c = 11.268 Å, β = 109.47 °
Dy ×8 at 0.6737 0.8724 0.5918; neighbours 8 O at 2.31–2.41 Å
Mo ×8 at 0.8429 0.8589 0.9458; neighbours 5 O at 1.73–2.21 Å
Mo ×4 at 0.0000 0.6202 0.7500; neighbours 4 O at 1.74–1.80 Å
O ×8 at 0.9863 0.5410 0.6083; neighbours 1 Mo at 1.80 Å, 2 Dy at 2.38–2.41 Å
O ×8 at 0.1993 0.7088 0.7787; neighbours 1 Mo at 1.74 Å, 1 Dy at 2.35 Å
O ×8 at 0.0751 0.7972 0.9592; neighbours 1 Mo at 1.84 Å, 2 Dy at 2.31–2.39 Å
O ×8 at 0.3891 0.7874 0.5822; neighbours 2 Mo at 1.85–2.21 Å, 1 Dy at 2.32 Å
O ×8 at 0.7824 0.9334 0.7999; neighbours 1 Mo at 1.77 Å, 1 Dy at 2.32 Å
O ×8 at 0.6405 0.5342 0.9413; neighbours 1 Mo at 1.73 Å, 1 Dy at 2.41 Å
Volume 225.8 Å³ per formula unit, formation energy -4342 kJ/mol

---

### TlDyMo2O8
Space group Pbcn (No. 60), 48 atoms in the conventional cell
Cell: a = 5.072 Å, b = 18.596 Å, c = 7.949 Å
Dy ×4 at 0.0000 0.9943 0.7500; neighbours 8 O at 2.28–2.50 Å
Tl ×4 at 0.0000 0.2282 0.7500; neighbours 6 O at 2.76–2.90 Å
Mo ×8 at 0.0215 0.5989 0.5166; neighbours 6 O at 1.72–2.72 Å
O ×8 at 0.1060 0.6847 0.9771; neighbours 1 Mo at 1.72 Å, 2 Tl at 2.76–2.81 Å
O ×8 at 0.2705 0.9020 0.8392; neighbours 1 Mo at 1.76 Å, 1 Dy at 2.31 Å
O ×8 at 0.2506 0.9665 0.5052; neighbours 2 Mo at 1.84–2.72 Å, 2 Dy at 2.38–2.50 Å
O ×8 at 0.2414 0.5915 0.6923; neighbours 2 Mo at 1.79–2.67 Å, 1 Dy at 2.28 Å, 1 Tl at 2.90 Å
Volume 187.4 Å³ per formula unit, formation energy -2720 kJ/mol

---

### DyMo6S8
Space group R-3 (No. 148), 45 atoms in the conventional cell
Cell: a = 9.011 Å, c = 11.308 Å
Dy ×3 at 0.3333 0.6667 0.6667; neighbours 8 S at 2.70–2.94 Å
Mo ×18 at 0.3531 0.5078 0.0684; neighbours 5 S at 2.40–2.57 Å, 4 Mo at 2.65–2.70 Å
S ×6 at 0.3333 0.6667 0.9052; neighbours 3 Mo at 2.40 Å, 1 Dy at 2.70 Å
S ×18 at 0.2845 0.9567 0.0836; neighbours 4 Mo at 2.43–2.57 Å, 1 Dy at 2.94 Å
Volume 265.0 Å³ per formula unit, formation energy -1507 kJ/mol

---

### Dy2N3
Space group Ia-3 (No. 206), 80 atoms in the conventional cell
Cell: a = 10.708 Å
Dy ×8 at 0.0000 0.5000 0.0000; neighbours 6 N at 2.30 Å
Dy ×24 at 0.7500 0.2790 0.5000; neighbours 6 N at 2.27–2.34 Å
N ×48 at 0.1013 0.3623 0.1300; neighbours 4 Dy at 2.27–2.34 Å
Volume 76.7 Å³ per formula unit, formation energy -261 kJ/mol

## Relaxed crystal structures (±0.03 eV/atom)

DyN3O9
Space group P2_1/c (No. 14), 52 atoms in the conventional cell
Cell: a = 10.924 Å, b = 6.116 Å, c = 9.575 Å, β = 93.02 °
Dy ×4 at 0.2635 0.3218 0.2902; neighbours 10 O at 2.34–2.66 Å
N ×4 at 0.5067 0.6134 0.1704; neighbours 3 O at 1.23–1.26 Å
N ×4 at 0.7892 0.2712 0.1940; neighbours 3 O at 1.24–1.26 Å
N ×4 at 0.1167 0.2853 0.5319; neighbours 3 O at 1.22–1.30 Å
O ×4 at 0.5769 0.5710 0.2755; neighbours 1 N at 1.26 Å, 1 Dy at 2.43 Å
O ×4 at 0.5467 0.7381 0.0797; neighbours 1 N at 1.25 Å, 1 Dy at 2.42 Å
O ×4 at 0.4024 0.5366 0.1566; neighbours 1 N at 1.23 Å, 1 Dy at 2.42 Å
O ×4 at 0.7217 0.1798 0.1012; neighbours 1 N at 1.26 Å, 1 Dy at 2.43 Å
O ×4 at 0.8144 0.4682 0.1867; neighbours 1 N at 1.24 Å, 1 Dy at 2.34 Å
O ×4 at 0.8321 0.1575 0.2931; neighbours 1 N at 1.25 Å, 1 Dy at 2.42 Å
O ×4 at 0.2351 0.2696 0.5445; neighbours 1 N at 1.30 Å, 2 Dy at 2.42–2.49 Å
O ×4 at 0.0724 0.3440 0.4165; neighbours 1 N at 1.24 Å, 1 Dy at 2.47 Å
O ×4 at 0.0583 0.2400 0.6331; neighbours 1 N at 1.22 Å, 1 Dy at 2.66 Å
Volume 159.7 Å³ per formula unit, formation energy −1.007 eV/atom

DyN3O15
Space group P-1 (No. 2), 38 atoms in the conventional cell
Cell: a = 7.954 Å, b = 8.802 Å, c = 9.076 Å, α = 68.19 °, β = 66.18 °, γ = 67.53 °
Dy ×2 at 0.8612 0.2447 0.4025; neighbours 9 O at 2.33–2.64 Å
N ×2 at 0.8186 0.5786 0.3814; neighbours 3 O at 1.20–1.28 Å
N ×2 at 0.8850 0.7237 0.9184; neighbours 3 O at 1.20–1.28 Å
N ×2 at 0.9208 0.1228 0.7229; neighbours 3 O at 1.19–1.31 Å
O ×2 at 0.5371 0.4124 0.2006; neighbours 2 O at 1.24–1.29 Å
O ×2 at 0.9344 0.3346 0.1101; neighbours 1 N at 1.28 Å, 1 Dy at 2.36 Å
O ×2 at 0.5700 0.2859 0.3250; neighbours 1 O at 1.29 Å, 1 Dy at 2.55 Å
O ×2 at 0.7916 0.2532 0.6852; neighbours 1 N at 1.26 Å, 1 Dy at 2.42 Å
O ×2 at 0.9805 0.4687 0.3558; neighbours 1 N at 1.27 Å, 1 Dy at 2.33 Å
O ×2 at 0.0331 0.0539 0.5982; neighbours 1 N at 1.31 Å, 2 Dy at 2.42–2.44 Å
O ×2 at 0.7732 0.7029 0.0559; neighbours 1 N at 1.20 Å
O ×2 at 0.6140 0.0669 0.6003; neighbours 1 O at 1.29 Å, 1 Dy at 2.64 Å
O ×2 at 0.1687 0.1931 0.2121; neighbours 1 N at 1.28 Å, 1 Dy at 2.34 Å
O ×2 at 0.6755 0.5243 0.4140; neighbours 1 N at 1.28 Å, 1 Dy at 2.35 Å
O ×2 at 0.7996 0.7226 0.3760; neighbours 1 N at 1.20 Å
O ×2 at 0.6147 0.5605 0.8260; neighbours 1 O at 1.24 Å
O ×2 at 0.9432 0.0627 0.8572; neighbours 1 N at 1.19 Å
O ×2 at 0.5833 0.0189 0.1641; neighbours 1 O at 1.24 Å
O ×2 at 0.4807 0.9207 0.2496; neighbours 2 O at 1.24–1.29 Å
Volume 259.6 Å³ per formula unit, formation energy −0.517 eV/atom